## Crystal structure (computed, machine-learned potential, ±0.03 eV per atom)

Bi5BO10
Space group P2_1/c (No. 14), 64 atoms in the conventional cell
Cell: a = 8.417 Å, b = 20.988 Å, c = 5.699 Å, β = 105.95 °
Bi ×4 at 0.9537 0.3076 0.3376; neighbours 6 O at 2.12–2.41 Å
Bi ×4 at 0.2872 0.9478 0.4786; neighbours 6 O at 2.14–2.85 Å
Bi ×4 at 0.4096 0.6869 0.4809; neighbours 6 O at 2.01–2.18 Å
Bi ×4 at 0.2761 0.1815 0.4588; neighbours 6 O at 2.07–2.87 Å
Bi ×4 at 0.3408 0.4492 0.5022; neighbours 5 O at 2.09–2.61 Å
B ×4 at 0.9715 0.0799 0.3538; neighbours 3 O at 1.36–1.40 Å
O ×4 at 0.0963 0.6201 0.0027; neighbours 1 B at 1.40 Å, 2 Bi at 2.18–2.41 Å
O ×4 at 0.1270 0.5271 0.2268; neighbours 1 B at 1.38 Å, 2 Bi at 2.27–2.61 Å
O ×4 at 0.1190 0.0939 0.3118; neighbours 1 B at 1.36 Å, 1 Bi at 2.29 Å
O ×4 at 0.1820 0.7333 0.3805; neighbours 3 Bi at 2.08–2.37 Å
O ×4 at 0.1187 0.2357 0.6010; neighbours 4 Bi at 2.07–2.73 Å
O ×4 at 0.2949 0.6373 0.6889; neighbours 3 Bi at 2.01–2.45 Å
O ×4 at 0.3529 0.1469 0.8369; neighbours 3 Bi at 2.15–2.24 Å
O ×4 at 0.5327 0.5174 0.7423; neighbours 4 Bi at 2.09–2.85 Å
O ×4 at 0.4476 0.8898 0.7517; neighbours 3 Bi at 2.14–2.31 Å
O ×4 at 0.5126 0.7527 0.7794; neighbours 4 Bi at 2.06–2.87 Å
Volume 242.0 Å³ per formula unit, formation energy -20.87 eV per formula unit